CsMgQ3 in P6_3/mmc (No. 194): Q = Cl, Br and I (computed, machine-learned potential, ±3 kJ/mol per atom)

| compound | a (Å) | c (Å) | energy of formation (kJ/mol) |
| --- | --- | --- | --- |
| CsMgCl3 | 7.166 | 6.107 | -1126 |
| CsMgBr3 | 7.521 | 6.421 | -940 |
| CsMgI3 | 8.115 | 6.905 | -727 |